Crystal structures (computed, ±0.7 kcal/mol per atom)

### CsTlAgF6
Space group P-1 (No. 2), 18 atoms in the conventional cell
Cell: a = 7.128 Å, b = 7.548 Å, c = 7.676 Å, α = 117.33 °, β = 92.06 °, γ = 115.41 °
Cs ×2 at 0.3795 0.7656 0.1562; neighbours 11 F at 2.88–3.80 Å
Tl ×1 at 0.0000 0.0000 0.0000; neighbours 6 F at 2.01–2.24 Å
Tl ×1 at 0.5000 0.5000 0.5000; neighbours 6 F at 2.05–2.23 Å
Ag ×1 at 0.0000 0.5000 0.5000; neighbours 6 F at 2.06–2.56 Å
Ag ×1 at 0.0000 0.0000 0.5000; neighbours 6 F at 2.08–2.48 Å
F ×2 at 0.2110 0.3662 0.2570; neighbours 2 Tl at 2.23 Å, 1 Ag at 2.56 Å, 1 Cs at 3.20 Å
F ×2 at 0.8560 0.1858 0.4791; neighbours 2 Ag at 2.06–2.12 Å, 2 Cs at 3.27 Å
F ×2 at 0.3764 0.1898 0.4825; neighbours 1 Tl at 2.05 Å, 1 Ag at 2.48 Å, 2 Cs at 3.02–3.04 Å
F ×2 at 0.7253 0.0132 0.0213; neighbours 1 Tl at 2.01 Å, 2 Cs at 2.88–2.94 Å
F ×2 at 0.2826 0.5686 0.6794; neighbours 1 Ag at 2.11 Å, 1 Tl at 2.18 Å, 1 Cs at 3.17 Å
F ×2 at 0.9411 0.8304 0.1833; neighbours 1 Ag at 2.08 Å, 1 Tl at 2.24 Å, 3 Cs at 3.36–3.80 Å
Volume 158.6 Å³ per formula unit, formation energy −400 kcal/mol

### Cs2TlAgF6
Space group Fm-3m (No. 225), 40 atoms in the conventional cell
Cell: a = 9.100 Å
Cs ×8 at 0.2500 0.2500 0.7500; neighbours 12 F at 3.22 Å
Tl ×4 at 0.0000 0.5000 0.5000; neighbours 6 F at 2.14 Å
Ag ×4 at 0.5000 0.5000 0.5000; neighbours 6 F at 2.41 Å
F ×24 at 0.2351 0.5000 0.5000; neighbours 1 Tl at 2.14 Å, 1 Ag at 2.41 Å, 4 Cs at 3.22 Å
Volume 188.4 Å³ per formula unit, formation energy −524 kcal/mol
Same arrangement of atoms: Ca2HfTiO6, Ca2VSbO6, Cs2NaPrBr6, Rb2KGdCl6

### Cs2AgYF6
Space group Fm-3m (No. 225), 40 atoms in the conventional cell
Cell: a = 9.172 Å
Cs ×8 at 0.2500 0.7500 0.7500; neighbours 12 F at 3.25 Å
Y ×4 at 0.0000 0.0000 0.0000; neighbours 6 F at 2.15 Å
Ag ×4 at 0.5000 0.0000 0.0000; neighbours 6 F at 2.43 Å
F ×24 at 0.7651 0.0000 0.0000; neighbours 1 Y at 2.15 Å, 1 Ag at 2.43 Å, 4 Cs at 3.25 Å
Volume 192.9 Å³ per formula unit, formation energy −743 kcal/mol
Same arrangement of atoms: Cs2RbYBr6, Cs2InBiI6, Ba2LaReO6, Sr2CoZrO6

### Cs2AgGaI6
Space group Fm-3m (No. 225), 40 atoms in the conventional cell
Cell: a = 11.489 Å
Cs ×8 at 0.7500 0.7500 0.7500; neighbours 12 I at 4.06 Å
Ga ×4 at 0.5000 0.0000 0.5000; neighbours 6 I at 2.78 Å
Ag ×4 at 0.5000 0.0000 0.0000; neighbours 6 I at 2.96 Å
I ×24 at 0.2421 0.5000 0.5000; neighbours 1 Ga at 2.78 Å, 1 Ag at 2.96 Å, 4 Cs at 4.06 Å
Volume 379.1 Å³ per formula unit, formation energy −225 kcal/mol
Same arrangement of atoms: Sr2PrGeO6, Sr2CrUO6, Sr2GdSbO6, Sr2CrOsO6